# Relaxed crystal structures (calculated, ±0.03 eV per atom)

### ZrI2
Space group Pmn2_1 (No. 31), 12 atoms in the conventional cell
Cell: a = 3.720 Å, b = 6.801 Å, c = 14.831 Å
Zr ×2 at 0.5000 0.9914 0.0074
Zr ×2 at 0.5000 0.3853 0.5000
I ×2 at 0.5000 0.3814 0.1136
I ×2 at 0.0000 0.2782 0.3564
I ×2 at 0.0000 0.2255 0.8940
I ×2 at 0.0000 0.8834 0.1510
Volume 93.8 Å³ per formula unit, formation energy −3.12 eV per formula unit

### ZrI4
Space group P-1 (No. 2), 20 atoms in the conventional cell
Cell: a = 7.570 Å, b = 7.881 Å, c = 15.622 Å, α = 96.40 °, β = 90.14 °, γ = 117.56 °
Zr ×2 at 0.2399 0.9313 0.6669
Zr ×2 at 0.1249 0.1228 0.8821
I ×2 at 0.5662 0.2829 0.3286
I ×2 at 0.7438 0.9755 0.9603
I ×2 at 0.0098 0.1679 0.7191
I ×2 at 0.9875 0.7227 0.8045
I ×2 at 0.2334 0.4876 0.9518
I ×2 at 0.9558 0.7301 0.5394
I ×2 at 0.4967 0.2259 0.5843
I ×2 at 0.5025 0.1989 0.8252
Volume 204.9 Å³ per formula unit, formation energy −4.99 eV per formula unit